Crystal structures of MgGa4H6P6O18 (calculated, from a machine-learned potential, ±5 kcal/mol)

1) P1, 544.8 Å³ per formula unit, relative energy 97.5 kcal/mol
   Mg: 3 O at 1.87–1.89 Å
   Ga: 3 to 5 O at 1.81–1.93 Å
   P: 1 H at 1.38 Å, 3 O at 1.50–1.55 Å
   H: 1 P at 1.38 Å
   O: 1 P at 1.50–1.55 Å, 0 to 1 Mg at 1.87–1.89 Å, 0 to 1 Ga at 1.81–1.93 Å
2) P1, 481.1 Å³ per formula unit, relative energy 19.2 kcal/mol
   Mg: 5 O at 1.90–2.26 Å
   Ga: 3 to 6 O at 1.83–2.12 Å, 0 to 1 Ga at 2.38 Å
   P: 1 H at 1.39 Å, 3 O at 1.50–1.57 Å
   H: 1 P at 1.39 Å
   O: 1 P at 1.50–1.57 Å, 0 to 2 Ga at 1.83–2.12 Å, 0 to 1 Mg at 1.90–2.26 Å
3) P1, 450.2 Å³ per formula unit, relative energy 0.0 kcal/mol
   Mg: 5 O at 1.90–2.43 Å
   Ga: 3 to 6 O at 1.85–2.18 Å, 0 to 1 Ga at 2.42 Å
   P: 1 H at 1.38 Å, 3 O at 1.49–1.56 Å
   H: 1 P at 1.38 Å
   O: 1 P at 1.49–1.56 Å, 0 to 1 Mg at 1.90–2.43 Å, 0 to 2 Ga at 1.85–2.18 Å